## Crystal structures (calculated, machine-learned potential, ±0.03 eV/atom)

K7NaTe4O32
Space group P1 (No. 1), 44 atoms in the conventional cell
Cell: a = 6.339 Å, b = 10.951 Å, c = 12.842 Å, α = 67.06 °, β = 76.08 °, γ = 87.89 °
K ×1 at 0.3204 0.1401 0.9093; neighbours 8 O at 2.61–3.12 Å
K ×1 at 0.7903 0.6183 0.9233; neighbours 7 O at 2.60–3.15 Å
K ×1 at 0.1114 0.9625 0.2640; neighbours 7 O at 2.57–3.52 Å
K ×1 at 0.6929 0.8934 0.0858; neighbours 8 O at 2.65–3.25 Å
K ×1 at 0.6757 0.4270 0.2879; neighbours 6 O at 2.63–3.07 Å
K ×1 at 0.3530 0.6074 0.7043; neighbours 7 O at 2.63–3.16 Å
K ×1 at 0.2312 0.4168 0.0642; neighbours 8 O at 2.64–3.43 Å
Na ×1 at 0.8984 0.0661 0.7710; neighbours 5 O at 2.29–2.79 Å
Te ×1 at 0.8868 0.3349 0.8517; neighbours 6 O at 1.87–1.99 Å
Te ×1 at 0.3637 0.8387 0.8795; neighbours 6 O at 1.83–1.99 Å
Te ×1 at 0.6537 0.1990 0.1126; neighbours 6 O at 1.82–1.99 Å
Te ×1 at 0.1391 0.6944 0.1410; neighbours 6 O at 1.87–1.98 Å
O ×1 at 0.6560 0.3638 0.9724; neighbours 2 Te at 1.98 Å, 2 K at 2.73–2.80 Å
O ×1 at 0.3807 0.6764 0.0182; neighbours 2 Te at 1.98 Å, 2 K at 2.76–2.82 Å
O ×1 at 0.8769 0.1674 0.9903; neighbours 2 Te at 1.98 Å, 2 K at 2.80–2.93 Å
O ×1 at 0.1410 0.8636 0.0055; neighbours 2 Te at 1.98 Å, 2 K at 2.83–2.94 Å
O ×1 at 0.9133 0.5185 0.7531; neighbours 1 Te at 1.90 Å, 2 K at 2.75–2.83 Å
O ×1 at 0.5365 0.7627 0.7798; neighbours 1 Te at 1.90 Å, 2 K at 2.68–2.73 Å
O ×1 at 0.4879 0.2810 0.2089; neighbours 1 Te at 1.90 Å, 2 K at 2.64–2.73 Å
O ×1 at 0.1227 0.5100 0.2357; neighbours 1 Te at 1.90 Å, 2 K at 2.71–2.85 Å
O ×1 at 0.0661 0.2604 0.7535; neighbours 1 Te at 1.89 Å, 1 Na at 2.32 Å, 1 K at 2.77 Å
O ×1 at 0.2467 0.9768 0.7674; neighbours 1 Te at 1.91 Å, 1 Na at 2.38 Å, 1 K at 3.12 Å
O ×1 at 0.7305 0.0482 0.2318; neighbours 1 Te at 1.91 Å, 2 K at 2.63–3.03 Å
O ×1 at 0.9416 0.7571 0.2425; neighbours 1 Te at 1.89 Å, 2 K at 2.66–2.79 Å
O ×1 at 0.6952 0.2759 0.7878; neighbours 1 Te at 1.87 Å, 1 K at 2.64 Å, 1 Na at 2.65 Å
O ×1 at 0.5845 0.9383 0.8837; neighbours 1 Te at 1.83 Å, 1 Na at 2.29 Å, 2 K at 2.70–2.80 Å
O ×1 at 0.8598 0.2698 0.1661; neighbours 1 Te at 1.92 Å, 2 K at 2.65–2.80 Å
O ×1 at 0.9207 0.6168 0.1047; neighbours 1 Te at 1.89 Å, 4 K at 2.63–3.25 Å
O ×1 at 0.3196 0.7536 0.2099; neighbours 1 Te at 1.87 Å, 2 K at 2.65–2.83 Å
O ×1 at 0.4284 0.1103 0.1010; neighbours 1 Te at 1.82 Å, 4 K at 2.57–3.43 Å
O ×1 at 0.1664 0.7512 0.8332; neighbours 1 Te at 1.93 Å, 2 K at 2.60–2.75 Å
O ×1 at 0.1172 0.4086 0.8824; neighbours 1 Te at 1.89 Å, 4 K at 2.63–3.15 Å
O ×1 at 0.6898 0.1743 0.5901; neighbours 1 O at 1.21 Å, 1 Na at 2.79 Å
O ×1 at 0.5202 0.2274 0.5983; neighbours 1 O at 1.21 Å
O ×1 at 0.3590 0.8061 0.4495; neighbours 1 O at 1.21 Å, 2 K at 3.08–3.14 Å
O ×1 at 0.5263 0.7811 0.3952; neighbours 1 O at 1.21 Å
O ×1 at 0.2499 0.5133 0.5171; neighbours 1 O at 1.20 Å, 1 K at 3.16 Å
O ×1 at 0.2970 0.0670 0.4845; neighbours 1 O at 1.21 Å
O ×1 at 0.8727 0.8628 0.5216; neighbours 1 O at 1.21 Å, 1 K at 3.05 Å
O ×1 at 0.7530 0.5611 0.5379; neighbours 1 O at 1.20 Å, 1 K at 3.07 Å
O ×1 at 0.7785 0.4928 0.4823; neighbours 1 O at 1.20 Å, 1 K at 3.07 Å
O ×1 at 0.7271 0.9371 0.5212; neighbours 1 O at 1.21 Å, 1 K at 3.52 Å
O ×1 at 0.1487 0.1287 0.5131; neighbours 1 O at 1.21 Å
O ×1 at 0.2695 0.4393 0.4669; neighbours 1 O at 1.20 Å, 1 K at 3.05 Å
Volume 795.2 Å³ per formula unit, formation energy -0.795 eV/atom

---

K2Na3TlO4
Space group Pnnm (No. 58), 40 atoms in the conventional cell
Cell: a = 9.190 Å, b = 9.518 Å, c = 7.643 Å
K ×4 at 0.5000 0.0000 0.7469; neighbours 6 O at 2.77–2.92 Å
K ×4 at 0.2618 0.7558 0.0000; neighbours 6 O at 2.75–3.13 Å
Na ×8 at 0.5158 0.6512 0.7506; neighbours 4 O at 2.29–2.37 Å
Na ×4 at 0.2403 0.9185 0.5000; neighbours 4 O at 2.20–2.49 Å
Tl ×4 at 0.7278 0.3771 0.5000; neighbours 4 O at 2.14–2.21 Å
O ×4 at 0.0493 0.2784 0.0000; neighbours 1 Tl at 2.21 Å, 3 Na at 2.34 Å, 3 K at 2.87 Å
O ×8 at 0.8009 0.9859 0.7580; neighbours 1 Tl at 2.14 Å, 3 Na at 2.20–2.37 Å, 3 K at 2.77–3.13 Å
O ×4 at 0.4397 0.2227 0.0000; neighbours 1 Tl at 2.17 Å, 3 Na at 2.29–2.49 Å, 3 K at 2.75–2.92 Å
Volume 167.1 Å³ per formula unit, formation energy -1.384 eV/atom

---

K2NaTlO3
Space group P2_1/c (No. 14), 28 atoms in the conventional cell
Cell: a = 6.302 Å, b = 6.892 Å, c = 11.936 Å, β = 95.99 °
K ×4 at 0.9258 0.1669 0.8573; neighbours 5 O at 2.71–3.06 Å
K ×4 at 0.5691 0.6435 0.1399; neighbours 5 O at 2.64–2.94 Å
Na ×4 at 0.1395 0.1244 0.5876; neighbours 4 O at 2.22–2.30 Å
Tl ×4 at 0.3557 0.6284 0.4082; neighbours 4 O at 2.08–2.25 Å
O ×4 at 0.2574 0.4943 0.2551; neighbours 1 Tl at 2.08 Å, 1 Na at 2.22 Å, 4 K at 2.71–2.88 Å
O ×4 at 0.7783 0.1184 0.5332; neighbours 1 Tl at 2.09 Å, 2 Na at 2.30 Å, 3 K at 2.64–2.85 Å
O ×4 at 0.6997 0.9006 0.9625; neighbours 2 Tl at 2.21–2.25 Å, 1 Na at 2.27 Å, 3 K at 2.71–3.06 Å
Volume 128.9 Å³ per formula unit, formation energy -1.328 eV/atom

---

K4NaV10O38
Space group P1 (No. 1), 106 atoms in the conventional cell
Cell: a = 9.855 Å, b = 11.942 Å, c = 12.015 Å, α = 85.30 °, β = 89.35 °, γ = 85.72 °
K: neighbours 9 to 11 O at 2.58–3.52 Å
Na: neighbours 8 O at 2.28–3.05 Å
V: neighbours 6 O at 1.61–2.50 Å
O: neighbours 0 to 6 V at 1.61–2.50 Å, 0 to 3 K at 2.58–3.52 Å, 0 to 2 O at 1.21–1.54 Å, 0 to 1 Na at 2.28–3.05 Å
Volume 702.6 Å³ per formula unit, formation energy -1.782 eV/atom

---

KNa7V8O24
Space group P2 (No. 3), 40 atoms in the conventional cell
Cell: a = 5.842 Å, b = 9.500 Å, c = 10.385 Å, β = 104.97 °
K ×1 at 0.5000 0.8071 0.5000; neighbours 8 O at 2.63–3.04 Å
Na ×1 at 0.5000 0.4099 0.5000; neighbours 6 O at 2.29–2.43 Å
Na ×1 at 0.0000 0.9108 0.0000; neighbours 6 O at 2.31–2.40 Å
Na ×1 at 0.0000 0.5863 0.5000; neighbours 6 O at 2.34–2.39 Å
Na ×1 at 0.5000 0.0877 0.0000; neighbours 6 O at 2.30–2.36 Å
Na ×1 at 0.0000 0.2946 0.0000; neighbours 6 O at 2.37–2.59 Å
Na ×1 at 0.0000 0.2069 0.5000; neighbours 6 O at 2.40–2.73 Å
Na ×1 at 0.5000 0.7067 0.0000; neighbours 6 O at 2.40–2.66 Å
V ×2 at 0.2950 0.0947 0.2872; neighbours 4 O at 1.64–1.81 Å
V ×2 at 0.7834 0.5850 0.7951; neighbours 4 O at 1.64–1.80 Å
V ×2 at 0.2017 0.9133 0.7145; neighbours 4 O at 1.64–1.81 Å
V ×2 at 0.7189 0.4072 0.2061; neighbours 4 O at 1.64–1.81 Å
O ×2 at 0.2137 0.1052 0.1229; neighbours 1 V at 1.65 Å, 3 Na at 2.36–2.40 Å
O ×2 at 0.7175 0.5878 0.6309; neighbours 1 V at 1.65 Å, 2 Na at 2.33–2.39 Å, 1 K at 2.63 Å
O ×2 at 0.2809 0.9003 0.8787; neighbours 1 V at 1.65 Å, 3 Na at 2.31–2.40 Å
O ×2 at 0.7914 0.3988 0.3709; neighbours 1 V at 1.66 Å, 3 Na at 2.37–2.43 Å
O ×2 at 0.5889 0.0196 0.3445; neighbours 2 V at 1.81 Å, 1 K at 2.72 Å
O ×2 at 0.0719 0.5066 0.8588; neighbours 2 V at 1.80 Å, 1 Na at 2.59 Å
O ×2 at 0.9102 0.9888 0.6510; neighbours 2 V at 1.80 Å, 1 Na at 2.73 Å, 1 K at 3.04 Å
O ×2 at 0.4308 0.4865 0.1438; neighbours 2 V at 1.80 Å, 1 Na at 2.66 Å
O ×2 at 0.2846 0.2506 0.3523; neighbours 1 V at 1.64 Å, 2 Na at 2.29–2.57 Å
O ×2 at 0.7767 0.7455 0.8527; neighbours 1 V at 1.64 Å, 2 Na at 2.34–2.52 Å
O ×2 at 0.2020 0.7560 0.6507; neighbours 1 V at 1.64 Å, 1 Na at 2.34 Å, 1 K at 2.67 Å
O ×2 at 0.7221 0.2487 0.1449; neighbours 1 V at 1.64 Å, 2 Na at 2.30–2.52 Å
Volume 556.8 Å³ per formula unit, formation energy -2.408 eV/atom

---

K3NaW2O8
Space group C2/c (No. 15), 56 atoms in the conventional cell
Cell: a = 10.335 Å, b = 6.009 Å, c = 15.135 Å, β = 90.88 °
K ×4 at 0.5000 0.5669 0.2500; neighbours 10 O at 2.69–3.41 Å
K ×8 at 0.6725 0.0294 0.4156; neighbours 9 O at 2.55–3.18 Å
Na ×4 at 0.0000 0.0000 0.0000; neighbours 6 O at 2.37–2.44 Å
W ×8 at 0.6622 0.0254 0.1396; neighbours 4 O at 1.77 Å
O ×8 at 0.8149 0.0584 0.0881; neighbours 1 W at 1.78 Å, 1 Na at 2.37 Å, 4 K at 2.83–3.18 Å
O ×8 at 0.5692 0.2727 0.1257; neighbours 1 W at 1.78 Å, 1 Na at 2.44 Å, 3 K at 2.69–3.15 Å
O ×8 at 0.5814 0.8095 0.0798; neighbours 1 W at 1.78 Å, 1 Na at 2.37 Å, 4 K at 2.84–3.09 Å
O ×8 at 0.6791 0.0633 0.7510; neighbours 1 W at 1.77 Å, 3 K at 2.55–3.41 Å
Volume 235.0 Å³ per formula unit, formation energy -2.319 eV/atom

---

KNa3WO5
Space group C2/m (No. 12), 40 atoms in the conventional cell
Cell: a = 8.945 Å, b = 7.425 Å, c = 9.012 Å, β = 104.14 °
K ×4 at 0.5000 0.7508 0.5000; neighbours 8 O at 2.83–2.94 Å
Na ×8 at 0.5971 0.7544 0.8876; neighbours 5 O at 2.25–2.35 Å
Na ×4 at 0.8102 0.0000 0.7274; neighbours 5 O at 2.28–2.62 Å
W ×4 at 0.3087 0.0000 0.7406; neighbours 5 O at 1.81–1.90 Å
O ×4 at 0.7454 0.0000 0.4670; neighbours 1 W at 1.81 Å, 1 Na at 2.28 Å, 4 K at 2.90–2.94 Å
O ×8 at 0.3358 0.2186 0.8443; neighbours 1 W at 1.86 Å, 4 Na at 2.28–2.35 Å
O ×4 at 0.9019 0.0000 0.2512; neighbours 1 W at 1.90 Å, 3 Na at 2.27–2.54 Å, 2 K at 2.88 Å
O ×4 at 0.5216 0.0000 0.7417; neighbours 1 W at 1.90 Å, 3 Na at 2.25–2.62 Å, 2 K at 2.83 Å
Volume 145.1 Å³ per formula unit, formation energy -2.159 eV/atom

---

KNaW2O6
Space group P4/mmm (No. 123), 10 atoms in the conventional cell
Cell: a = 3.890 Å, c = 7.775 Å
K ×1 at 0.0000 0.0000 0.5000; neighbours 12 O at 2.75–2.78 Å
Na ×1 at 0.0000 0.0000 0.0000; neighbours 12 O at 2.72–2.75 Å
W ×2 at 0.5000 0.5000 0.2477; neighbours 6 O at 1.93–1.96 Å
O ×4 at 0.0000 0.5000 0.2454; neighbours 2 W at 1.94 Å, 2 Na at 2.72 Å, 2 K at 2.78 Å
O ×1 at 0.5000 0.5000 0.5000; neighbours 2 W at 1.96 Å, 4 K at 2.75 Å
O ×1 at 0.5000 0.5000 0.0000; neighbours 2 W at 1.93 Å, 4 Na at 2.75 Å
Volume 117.6 Å³ per formula unit, formation energy -2.263 eV/atom
Same arrangement of atoms: KNaMg2F6, SrCo2EuO6, BaEuZr2O6, BaCaZr2O6

## Crystal structures (±0.05 eV/atom)

### KNaZnO2
Space group C2/c (No. 15), 20 atoms in the conventional cell
Cell: a = 6.990 Å, b = 9.602 Å, c = 5.500 Å, β = 126.35 °
K ×4 at 0.5000 0.6268 0.7500; neighbours 6 O at 2.74–3.07 Å
Na ×4 at 0.5000 0.7276 0.2500; neighbours 4 O at 2.24–2.32 Å
Zn ×4 at 0.5000 0.9914 0.7500; neighbours 4 O at 1.97–2.04 Å
O ×8 at 0.6811 0.8917 0.6337; neighbours 2 Zn at 1.97–2.04 Å, 2 Na at 2.24–2.32 Å, 3 K at 2.74–3.07 Å
Volume 74.3 Å³ per formula unit, formation energy -1.623 eV/atom

---

### KNa2Pb
Space group Fm-3m (No. 225), 16 atoms in the conventional cell
Cell: a = 7.947 Å
K ×4 at 0.0000 0.0000 0.5000; neighbours 8 Na at 3.44 Å, 6 Pb at 3.97 Å
Na ×8 at 0.2500 0.7500 0.7500; neighbours 4 Pb at 3.44 Å, 4 K at 3.44 Å, 6 Na at 3.97 Å
Pb ×4 at 0.0000 0.0000 0.0000; neighbours 8 Na at 3.44 Å, 6 K at 3.97 Å
Volume 125.5 Å³ per formula unit, formation energy -0.158 eV/atom